## Relaxed crystal structure (computed, ±0.05 eV per atom)

### MgNdAg
Space group P-62m (No. 189), 9 atoms in the conventional cell
Cell: a = 7.774 Å, c = 4.197 Å
Nd ×3 at 0.5853 0.0000 0.5000
Mg ×3 at 0.2420 0.0000 0.0000
Ag ×2 at 0.3333 0.6667 0.0000
Ag ×1 at 0.0000 0.0000 0.5000
Volume 73.2 Å³ per formula unit, formation energy -0.72 eV per formula unit
Same arrangement of atoms: ErRhIn, SmCuIn, CeNiIn, CeCuIn

## Relaxed crystal structures (±0.03 eV/atom)

### Ag2MgNi2O4
Space group Cm (No. 8), 18 atoms in the conventional cell
Cell: a = 5.167 Å, b = 2.961 Å, c = 13.923 Å, β = 90.71 °
Mg ×2 at 0.3314 0.0000 0.3755; neighbours 3 O at 1.94 Å
Ni ×2 at 0.0065 0.0000 0.5489; neighbours 6 O at 1.93–2.30 Å
Ni ×2 at 0.4998 0.5000 0.9768; neighbours 6 O at 1.94–1.98 Å
Ag ×2 at 0.1517 0.5000 0.2027; neighbours 1 O at 2.21 Å
Ag ×2 at 0.3385 0.0000 0.7600; neighbours 2 O at 2.05–2.07 Å
O ×2 at 0.3411 0.0000 0.6125; neighbours 3 Ni at 1.93 Å, 1 Ag at 2.05 Å
O ×2 at 0.1654 0.5000 0.0439; neighbours 3 Ni at 1.94–1.98 Å, 1 Ag at 2.21 Å
O ×2 at 0.1660 0.5000 0.4405; neighbours 3 Mg at 1.94 Å, 3 Ni at 2.28–2.30 Å
O ×2 at 0.3341 0.0000 0.9089; neighbours 3 Ni at 1.95–1.98 Å, 1 Ag at 2.07 Å
Volume 106.5 Å³ per formula unit, formation energy −1.012 eV/atom

---

### Ag2MgNi2O4
Space group Cm (No. 8), 18 atoms in the conventional cell
Cell: a = 5.236 Å, b = 2.908 Å, c = 14.084 Å, β = 90.34 °
Mg ×2 at 0.4641 0.5000 0.3695; neighbours 3 O at 1.94 Å
Ni ×2 at 0.0488 0.0000 0.5512; neighbours 5 O at 1.92–2.24 Å
Ni ×2 at 0.4988 0.5000 0.9742; neighbours 6 O at 1.92–2.04 Å
Ag ×2 at 0.1282 0.5000 0.1978; neighbours 1 O at 2.21 Å
Ag ×2 at 0.3614 0.0000 0.7596; neighbours 2 O at 2.06 Å
O ×2 at 0.3790 0.0000 0.6137; neighbours 3 Ni at 1.92 Å, 1 Ag at 2.06 Å
O ×2 at 0.1557 0.5000 0.0412; neighbours 3 Ni at 1.92–2.03 Å, 1 Ag at 2.21 Å
O ×2 at 0.1400 0.5000 0.4353; neighbours 3 Mg at 1.94 Å, 2 Ni at 2.24 Å
O ×2 at 0.3417 0.0000 0.9066; neighbours 3 Ni at 1.92–2.04 Å, 1 Ag at 2.07 Å
Volume 107.2 Å³ per formula unit, formation energy −0.986 eV/atom

---

### Ag2MgO4
Space group I4_1/amd (No. 141), 28 atoms in the conventional cell, origin choice 2
Cell: a = 5.794 Å, c = 10.940 Å
Mg ×4 at 0.5000 0.2500 0.1250; neighbours 4 O at 1.98 Å
Ag ×8 at 0.7500 0.7500 0.2500; neighbours 4 O at 1.99 Å
O ×16 at 0.7664 0.7500 0.9881; neighbours 1 Mg at 1.98 Å, 2 Ag at 1.99 Å
Volume 91.8 Å³ per formula unit, formation energy −0.764 eV/atom